Relaxed crystal structures (computed, machine-learned potential, ±0.7 kcal/mol per atom)

### SrEu4O5
Space group I4/m (No. 87), 20 atoms in the conventional cell
Cell: a = 8.072 Å, c = 5.104 Å
Sr ×2 at 0.5000 0.5000 0.5000; neighbours 6 O at 2.55 Å
Eu ×8 at 0.6001 0.8001 0.0000; neighbours 6 O at 2.54 Å
O ×2 at 0.0000 0.0000 0.5000; neighbours 2 Sr at 2.55 Å, 4 Eu at 2.55 Å
O ×8 at 0.6006 0.8015 0.5000; neighbours 5 Eu at 2.54 Å, 1 Sr at 2.57 Å
Volume 166.3 Å³ per formula unit, formation energy -711 kcal/mol

---

### ErPtF7
Space group P2_1/c (No. 14), 36 atoms in the conventional cell
Cell: a = 8.730 Å, b = 5.402 Å, c = 11.762 Å, β = 117.82 °
Er ×4 at 0.6873 0.7605 0.2640; neighbours 8 F at 2.15–2.34 Å
Pt ×4 at 0.2277 0.7579 0.4574; neighbours 6 F at 1.92 Å
F ×4 at 0.7937 0.4363 0.4135; neighbours 1 Pt at 1.92 Å, 1 Er at 2.34 Å
F ×4 at 0.2236 0.4387 0.0425; neighbours 1 Pt at 1.93 Å, 1 Er at 2.25 Å
F ×4 at 0.9792 0.7732 0.3599; neighbours 1 Pt at 1.93 Å, 1 Er at 2.26 Å
F ×4 at 0.4764 0.7549 0.5511; neighbours 1 Pt at 1.92 Å, 1 Er at 2.32 Å
F ×4 at 0.7752 0.9621 0.1346; neighbours 1 Pt at 1.92 Å, 1 Er at 2.28 Å
F ×4 at 0.7564 0.0542 0.6756; neighbours 1 Pt at 1.92 Å, 1 Er at 2.22 Å
F ×4 at 0.5337 0.4057 0.7311; neighbours 2 Er at 2.15–2.17 Å
Volume 122.6 Å³ per formula unit, formation energy -568 kcal/mol